Lowest-energy products of mixtures of solids, 0 K (computed)

Er2O3 + Hf: no products of lower energy found

MoSe2 + K2Se: no products of lower energy found

2 PI3 + 3 Sn → 2 P + 3 SnI2
Formation energies (kJ/mol): PI3 -23.4; Sn 0.0; P 0.0; SnI2 -150.0.
ΔE = 2×(0.0) + 3×(-150.0) − 2×(-23.4) − 3×(0.0) ≈ -403 ± 20 kJ/mol

CrBr3 + HfBr4: no products of lower energy found

MoO2 + In2O3: no products of lower energy found

FeBr2 + PbBr2: no products of lower energy found

6 GeS + 4 Eu → 5 Ge + 2 EuS + Eu2GeS4
Formation energies (kJ/mol): GeS -58.9; Eu 0.0; Ge 0.0; EuS -478.1; Eu2GeS4 -1117.2.
ΔE = 5×(0.0) + 2×(-478.1) + 1×(-1117.2) − 6×(-58.9) − 4×(0.0) ≈ -1720 ± 50 kJ/mol

5 PrI3 + 5 Nd → 3 Pr + 5 NdI2 + Pr2I5
Formation energies (kJ/mol): PrI3 -595.1; Nd 0.0; Pr 0.0; NdI2 -437.5; Pr2I5 -1080.9.
ΔE = 3×(0.0) + 5×(-437.5) + 1×(-1080.9) − 5×(-595.1) − 5×(0.0) ≈ -293 ± 50 kJ/mol

IrCl3 + 3 K → Ir + 3 KCl
Formation energies (kJ/mol): IrCl3 -257; K 0; Ir 0; KCl -437.
ΔE = 1×(0) + 3×(-437) − 1×(-257) − 3×(0) = -1054 ± 13 kJ/mol

4 PtTe + Ag → PtAg + Pt3Te4
Formation energies (kJ/mol): PtTe -59.3; Ag 0.0; PtAg -6.5; Pt3Te4 -237.8.
ΔE = 1×(-6.5) + 1×(-237.8) − 4×(-59.3) − 1×(0.0) ≈ -7 ± 30 kJ/mol

PtSe2 + PdSe: no products of lower energy found
AsI3 + Sc -> As + ScI3   -103 ± 2 kcal/mol
CdS + Zn -> Cd + ZnS   -11 ± 2 kcal/mol
ThCl4 + TbCl3: no products of lower energy found

5 MoF6 + 6 Nb → 5 Mo + 6 NbF5
Formation energies (eV): MoF6 -16.839; Nb 0.000; Mo 0.000; NbF5 -18.966.
ΔE = 5×(0.000) + 6×(-18.966) − 5×(-16.839) − 6×(0.000) ≈ -29.60 ± 0.8 eV

Pr2O3 + 2 Gd → 2 Pr + Gd2O3
Formation energies (eV): Pr2O3 -18.63; Gd 0.00; Pr 0.00; Gd2O3 -19.06.
ΔE = 2×(0.00) + 1×(-19.06) − 1×(-18.63) − 2×(0.00) = -0.43 ± 0.14 eV